## Relaxed crystal structures (computed, ±0.6 kJ/mol per atom)

### O2
Space group P6/mmm (No. 191), 1 atoms in the conventional cell
Cell: a = 2.997 Å, c = 1.536 Å
O ×1 at 0.0000 0.0000 0.5000; neighbours 2 O at 1.54 Å
Volume 23.9 Å³ per formula unit, formation energy 320 kJ/mol

### O2
Space group P4/mmm (No. 123), 1 atoms in the conventional cell
Cell: a = 1.809 Å, c = 2.975 Å
O ×1 at 0.0000 0.0000 0.0000
Volume 19.5 Å³ per formula unit, formation energy 351 kJ/mol

### O2
Space group P2_1/c (No. 14), 4 atoms in the conventional cell
Cell: a = 3.387 Å, b = 5.301 Å, c = 4.312 Å, β = 116.29 °
O ×4 at 0.3488 0.0014 0.3563; neighbours 1 O at 1.21 Å
Volume 34.7 Å³ per formula unit, formation energy -11 kJ/mol

### O2
Space group P1 (No. 1), 10 atoms in the conventional cell
Cell: a = 4.099 Å, b = 6.050 Å, c = 6.855 Å, α = 76.91 °, β = 89.38 °, γ = 89.72 °
O ×1 at 0.0470 0.5712 0.1570; neighbours 1 O at 1.21 Å
O ×1 at 0.7965 0.4701 0.2099; neighbours 1 O at 1.21 Å
O ×1 at 0.5403 0.9298 0.3406; neighbours 1 O at 1.21 Å
O ×1 at 0.2888 0.0301 0.2904; neighbours 1 O at 1.21 Å
O ×1 at 0.5423 0.8875 0.8516; neighbours 1 O at 1.27 Å
O ×1 at 0.8047 0.0003 0.8316; neighbours 2 O at 1.27 Å
O ×1 at 0.3064 0.4983 0.6697; neighbours 2 O at 1.27 Å
O ×1 at 0.0444 0.6124 0.6504; neighbours 1 O at 1.27 Å
O ×1 at 0.3176 0.3299 0.5887; neighbours 1 O at 1.27 Å
O ×1 at 0.8120 0.1705 0.9101; neighbours 1 O at 1.27 Å
Volume 33.1 Å³ per formula unit, formation energy 46 kJ/mol

### O2
Space group Cmcm (No. 63), 4 atoms in the conventional cell
Cell: a = 1.535 Å, b = 6.091 Å, c = 5.213 Å
O ×4 at 0.0000 0.3799 0.2500; neighbours 2 O at 1.53 Å
Volume 24.4 Å³ per formula unit, formation energy 320 kJ/mol

### O2
Space group C2/m (No. 12), 4 atoms in the conventional cell
Cell: a = 5.507 Å, b = 3.266 Å, c = 4.659 Å, β = 125.84 °
O ×4 at 0.5784 0.0000 0.6598; neighbours 1 O at 1.21 Å
Volume 34.0 Å³ per formula unit, formation energy -11 kJ/mol